# Crystal structure (calculated, ±0.05 eV/atom)

### InSn4
Space group Cmmm (No. 65), 10 atoms in the conventional cell
Cell: a = 3.187 Å, b = 27.672 Å, c = 2.994 Å
In ×2 at 0.5000 0.0000 0.5000; neighbours 4 In at 2.99–3.19 Å, 4 Sn at 3.20 Å
Sn ×4 at 0.0000 0.1001 0.5000; neighbours 6 Sn at 2.99–3.19 Å, 2 In at 3.20 Å
Sn ×4 at 0.5000 0.1996 0.5000; neighbours 8 Sn at 2.99–3.21 Å
Volume 132.0 Å³ per formula unit, formation energy 0.034 eV/atom